Crystal structure (calculated, machine-learned potential, ±0.04 eV per atom)

### Ba2TiUO6
Space group Fm-3m (No. 225), 40 atoms in the conventional cell
Cell: a = 8.375 Å
Ba ×8 at 0.7500 0.7500 0.7500; neighbours 12 O at 2.96 Å
U ×4 at 0.0000 0.0000 0.0000; neighbours 6 O at 2.20 Å
Ti ×4 at 0.5000 0.5000 0.5000; neighbours 6 O at 1.99 Å
O ×24 at 0.7372 0.0000 0.0000; neighbours 1 Ti at 1.99 Å, 1 U at 2.20 Å, 4 Ba at 2.96 Å
Volume 146.9 Å³ per formula unit, formation energy -34.54 eV per formula unit
Same arrangement of atoms: Na2CeWO6, Cs2LiMoF6, Rb2KTlBr6, Sr2PrNbO6